## Relaxed crystal structure (calculated, ±0.03 eV/atom)

### CaV2O4
Space group Cm (No. 8), 84 atoms in the conventional cell
Cell: a = 10.816 Å, b = 6.130 Å, c = 15.012 Å, β = 90.66 °
Ca ×2; neighbours 4 O at 2.15–2.22 Å
Ca ×2; neighbours 6 O at 2.24–2.34 Å
Ca ×2; neighbours 6 O at 2.20–2.30 Å
Ca ×2; neighbours 6 O at 2.25–2.30 Å
Ca ×2; neighbours 6 O at 2.24–2.27 Å
Ca ×2; neighbours 6 O at 2.21–2.27 Å
V ×4; neighbours 6 O at 1.94–2.16 Å
V ×2; neighbours 4 O at 1.90–1.97 Å
V ×2; neighbours 6 O at 1.92–2.15 Å
V ×4; neighbours 6 O at 1.99–2.13 Å
V ×2; neighbours 4 O at 1.89–1.96 Å
V ×4; neighbours 6 O at 1.95–2.17 Å
V ×2; neighbours 4 O at 1.89–2.00 Å
V ×2; neighbours 4 O at 1.89–1.99 Å
V ×2; neighbours 4 O at 1.90–2.00 Å
O ×4; neighbours 2 V at 1.92–1.94 Å, 2 Ca at 2.15–2.20 Å
O ×2; neighbours 3 V at 1.92–2.12 Å, 1 Ca at 2.30 Å
O ×2; neighbours 3 V at 1.98–2.04 Å, 1 Ca at 2.22 Å
O ×4; neighbours 2 V at 1.90–1.99 Å, 2 Ca at 2.24 Å
O ×2; neighbours 3 V at 2.00–2.11 Å, 1 Ca at 2.34 Å
O ×2; neighbours 3 V at 1.96–2.08 Å, 1 Ca at 2.27 Å
O ×4; neighbours 2 V at 1.89–2.01 Å, 2 Ca at 2.24–2.27 Å
O ×2; neighbours 3 V at 1.90–2.16 Å, 1 Ca at 2.29 Å
O ×2; neighbours 3 V at 1.97–2.12 Å, 1 Ca at 2.27 Å
O ×4; neighbours 2 V at 1.89–1.99 Å, 2 Ca at 2.25 Å
O ×2; neighbours 3 V at 1.97–2.13 Å, 1 Ca at 2.30 Å
O ×4; neighbours 2 V at 1.89–2.00 Å, 2 Ca at 2.24 Å
O ×2; neighbours 2 V at 1.95 Å, 2 Ca at 2.21 Å
O ×2; neighbours 3 V at 1.96–2.10 Å, 1 Ca at 2.27 Å
O ×2; neighbours 3 V at 1.93–2.17 Å, 1 Ca at 2.30 Å
O ×2; neighbours 4 V at 2.00–2.17 Å
O ×4; neighbours 3 V at 1.96–2.08 Å, 1 Ca at 2.27 Å
O ×2; neighbours 3 V at 1.99–2.07 Å, 1 Ca at 2.25 Å
Volume 82.9 Å³ per formula unit, formation energy -2.661 eV/atom

* * *

### V2OF7
Space group Cm (No. 8), 20 atoms in the conventional cell
Cell: a = 9.844 Å, b = 5.947 Å, c = 6.981 Å, β = 131.65 °
V ×2 at 0.4839 0.0000 0.4317
V ×2 at 0.5101 0.0000 0.9643
O ×2 at 0.2900 0.0000 0.1575
F ×2 at 0.6167 0.0000 0.3190
F ×2 at 0.2235 0.5000 0.0569
F ×2 at 0.3975 0.0000 0.6125
F ×4 at 0.9295 0.7634 0.9337
F ×4 at 0.5584 0.2711 0.5405
Volume 152.7 Å³ per formula unit, formation energy -2.700 eV/atom